## Isostructural MMoO5, M = La, Pr, Nd, Sm, Eu, Gd, Tb, Dy, Ho and Er, P2_1/c (No. 14) (computed, ±0.03 eV/atom)

LaMoO5: a 5.406 Å; b 12.974 Å; c 7.123 Å; β 116.9 °; energy of formation -2.568 eV/atom. PrMoO5: a 5.370 Å; b 12.779 Å; c 7.020 Å; β 116.8 °; energy of formation -2.548 eV/atom. NdMoO5: a 5.360 Å; b 12.704 Å; c 6.990 Å; β 117.0 °; energy of formation -2.553 eV/atom. SmMoO5: a 5.338 Å; b 12.585 Å; c 6.935 Å; β 117.1 °; energy of formation -2.555 eV/atom. EuMoO5: a 5.331 Å; b 12.548 Å; c 6.912 Å; β 117.0 °; energy of formation -2.428 eV/atom. GdMoO5: a 5.317 Å; b 12.492 Å; c 6.894 Å; β 117.4 °; energy of formation -2.560 eV/atom. TbMoO5: a 5.302 Å; b 12.423 Å; c 6.859 Å; β 117.4 °; energy of formation -2.570 eV/atom. DyMoO5: a 5.286 Å; b 12.370 Å; c 6.829 Å; β 117.2 °; energy of formation -2.582 eV/atom. HoMoO5: a 5.278 Å; b 12.316 Å; c 6.806 Å; β 117.4 °; energy of formation -2.589 eV/atom. ErMoO5: a 5.267 Å; b 12.273 Å; c 6.787 Å; β 117.5 °; energy of formation -2.595 eV/atom.


## Mixtures of solids and their lowest-energy products at 0 K

MoO2 + U ⟶ Mo + UO2   -502 ± 8 kJ/mol
IrF4 + CF4: no products of lower energy found